## Relaxed crystal structures (calculated, ±0.7 kcal/mol per atom)

### CsHgCl3
Space group P3_2 (No. 145), 45 atoms in the conventional cell
Cell: a = 13.139 Å, c = 9.309 Å
Cs ×3 at 0.5462 0.4457 0.1352; neighbours 12 Cl at 3.48–4.26 Å
Cs ×3 at 0.2331 0.4463 0.8292; neighbours 12 Cl at 3.58–4.07 Å
Cs ×3 at 0.2275 0.1113 0.4755; neighbours 12 Cl at 3.62–4.22 Å
Hg ×3 at 0.2244 0.1109 0.9771; neighbours 6 Cl at 2.37–3.06 Å
Hg ×3 at 0.5547 0.4411 0.6475; neighbours 6 Cl at 2.37–3.08 Å
Hg ×3 at 0.2200 0.4414 0.3111; neighbours 6 Cl at 2.37–3.08 Å
Cl ×3 at 0.2252 0.2809 0.1410; neighbours 2 Hg at 2.67–2.70 Å, 4 Cs at 3.60–3.84 Å
Cl ×3 at 0.0471 0.4439 0.1625; neighbours 2 Hg at 2.67–2.71 Å, 4 Cs at 3.49–3.94 Å
Cl ×3 at 0.3974 0.2554 0.7988; neighbours 2 Hg at 2.68 Å, 4 Cs at 3.55–4.06 Å
Cl ×3 at 0.0716 0.0889 0.8217; neighbours 2 Hg at 2.37–3.06 Å, 4 Cs at 3.62–4.07 Å
Cl ×3 at 0.3462 0.0800 0.1383; neighbours 2 Hg at 2.37–3.08 Å, 4 Cs at 3.58–4.17 Å
Cl ×3 at 0.4205 0.4515 0.4867; neighbours 2 Hg at 2.37–3.05 Å, 4 Cs at 3.68–4.01 Å
Cl ×3 at 0.3922 0.7674 0.8602; neighbours 2 Hg at 2.38–3.08 Å, 4 Cs at 3.66–3.94 Å
Cl ×3 at 0.6912 0.7920 0.1600; neighbours 2 Hg at 2.37–3.02 Å, 4 Cs at 3.59–4.22 Å
Cl ×3 at 0.5588 0.2786 0.4169; neighbours 2 Hg at 2.37–3.05 Å, 4 Cs at 3.48–4.26 Å
Volume 154.6 Å³ per formula unit, formation energy -167 kcal/mol

---

### Cs2HgSbCl6
Space group Fm-3m (No. 225), 40 atoms in the conventional cell
Cell: a = 10.801 Å
Cs ×8 at 0.7500 0.2500 0.2500; neighbours 12 Cl at 3.82 Å
Hg ×4 at 0.5000 0.5000 0.5000; neighbours 6 Cl at 2.78 Å
Sb ×4 at 0.0000 0.0000 0.0000; neighbours 6 Cl at 2.62 Å
Cl ×24 at 0.2425 0.0000 0.0000; neighbours 1 Sb at 2.62 Å, 1 Hg at 2.78 Å, 4 Cs at 3.82 Å
Volume 315.0 Å³ per formula unit, formation energy -325 kcal/mol